## Relaxed crystal structure (computed, from a machine-learned potential, ±0.05 eV per atom)

Y4Ni13C4
Space group Cmmm (No. 65), 42 atoms in the conventional cell
Cell: a = 11.727 Å, b = 11.959 Å, c = 3.848 Å
Y ×4 at 0.5000 0.6885 0.5000; neighbours 14 Ni at 2.68–3.03 Å, 7 Y at 3.85–4.67 Å
Y ×4 at 0.6508 0.0000 0.5000; neighbours 11 Ni at 2.65–3.21 Å, 4 C at 2.70 Å, 7 Y at 3.54–4.67 Å
Ni ×4 at 0.7500 0.2500 0.5000; neighbours 2 C at 1.92 Å, 8 Ni at 2.69 Å, 4 Y at 3.02–3.21 Å
Ni ×2 at 0.5000 0.5000 0.0000; neighbours 8 Ni at 2.41–2.50 Å, 4 Y at 2.96 Å
Ni ×8 at 0.6078 0.1769 0.0000; neighbours 2 C at 1.88–1.91 Å, 5 Ni at 2.53–2.71 Å, 4 Y at 2.81–2.90 Å
Ni ×8 at 0.8178 0.1082 0.0000; neighbours 1 C at 1.87 Å, 8 Ni at 2.42–2.71 Å, 4 Y at 3.03 Å
Ni ×4 at 0.8765 0.0000 0.5000; neighbours 7 Ni at 2.41–2.90 Å, 3 Y at 2.65–2.68 Å
C ×4 at 0.5000 0.0568 0.0000; neighbours 1 C at 1.36 Å, 2 Ni at 1.91 Å, 4 Y at 2.70 Å
C ×4 at 0.2500 0.7500 0.0000; neighbours 6 Ni at 1.87–1.92 Å
Volume 269.8 Å³ per formula unit, formation energy -7.43 eV per formula unit

---

## Relaxed crystal structures

ScOs3B4
Space group Cmcm (No. 63), 32 atoms in the conventional cell
Cell: a = 2.949 Å, b = 11.725 Å, c = 9.819 Å
Sc ×4 at 0.5000 0.5000 0.0000; neighbours 8 B at 2.58–3.01 Å, 10 Os at 2.87–3.66 Å, 2 Sc at 2.95 Å
B ×4 at 0.0000 0.1304 0.2500; neighbours 6 Os at 2.19–2.21 Å, 2 Sc at 2.89 Å
B ×4 at 0.5000 0.3509 0.2500; neighbours 4 Os at 2.19–2.24 Å, 2 Sc at 3.01 Å
B ×8 at 0.5000 0.1564 0.8917; neighbours 4 Os at 2.19–2.23 Å, 2 Sc at 2.58 Å
Os ×8 at 0.5000 0.2012 0.1086; neighbours 6 B at 2.19–2.24 Å, 6 Os at 2.78–2.95 Å, 3 Sc at 2.98–3.66 Å
Os ×4 at 0.5000 0.0105 0.7500; neighbours 6 B at 2.19–2.21 Å, 4 Os at 2.84–2.95 Å, 4 Sc at 2.87 Å
Volume 84.9 Å³ per formula unit, formation energy -3.28 eV per formula unit

Cd3Y2N4
Space group C2/c (No. 15), 36 atoms in the conventional cell
Cell: a = 11.191 Å, b = 9.486 Å, c = 4.956 Å, β = 93.41 °
Y ×8 at 0.6120 0.1329 0.0186; neighbours 6 N at 2.36–2.55 Å
Cd ×8 at 0.8027 0.1198 0.5627; neighbours 4 N at 2.28–2.67 Å, 2 Cd at 2.78 Å
Cd ×4 at 0.5000 0.5935 0.2500; neighbours 2 N at 2.12 Å, 2 Cd at 2.78 Å
N ×8 at 0.8345 0.1213 0.0266; neighbours 3 Cd at 2.12–2.32 Å, 2 Y at 2.42–2.49 Å
N ×8 at 0.5993 0.1265 0.5037; neighbours 2 Cd at 2.28–2.67 Å, 4 Y at 2.36–2.55 Å
Volume 131.3 Å³ per formula unit, formation energy -4.26 eV per formula unit